Crystal structures (computed, from a machine-learned potential, ±0.05 eV per atom)

Tm3Fe2Si3
Space group Cmcm (No. 63), 32 atoms in the conventional cell
Cell: a = 4.048 Å, b = 10.303 Å, c = 13.416 Å
Tm ×4 at 0.5000 0.3646 0.2500
Tm ×8 at 0.5000 0.0800 0.1127
Fe ×8 at 0.5000 0.2144 0.5810
Si ×4 at 0.0000 0.1732 0.2500
Si ×8 at 0.5000 0.3804 0.0396
Volume 139.9 Å³ per formula unit, formation energy -5.59 eV per formula unit

---

Tm3FeSi3
Space group C2/m (No. 12), 28 atoms in the conventional cell
Cell: a = 10.288 Å, b = 4.099 Å, c = 13.262 Å, β = 110.86 °
Tm ×4 at 0.2535 0.0000 0.7704
Tm ×4 at 0.9764 0.5000 0.6209
Tm ×4 at 0.1030 0.5000 0.9204
Fe ×4 at 0.7464 0.5000 0.4135
Si ×4 at 0.8602 0.0000 0.4565
Si ×4 at 0.3869 0.5000 0.9244
Si ×4 at 0.9501 0.0000 0.7602
Volume 130.7 Å³ per formula unit, formation energy -5.46 eV per formula unit

---

TmFe2Si2
Space group I4/mmm (No. 139), 10 atoms in the conventional cell
Cell: a = 3.897 Å, c = 9.674 Å
Tm ×2 at 0.0000 0.0000 0.0000
Fe ×4 at 0.5000 0.0000 0.2500
Si ×4 at 0.5000 0.5000 0.1273
Volume 73.4 Å³ per formula unit, formation energy -3.08 eV per formula unit


Crystal structure

### Tm2Fe3Si5
Space group P4/mnc (No. 128), 40 atoms in the conventional cell
Cell: a = 10.300 Å, c = 5.396 Å
Tm ×8; neighbours 9 Si at 2.72–3.02 Å, 7 Fe at 3.04–3.49 Å, 4 Tm at 3.59–3.90 Å
Fe ×8; neighbours 6 Si at 2.35–2.37 Å, 2 Fe at 2.76 Å, 5 Tm at 3.04–3.49 Å
Fe ×4; neighbours 6 Si at 2.31–2.58 Å, 2 Fe at 2.70 Å, 4 Tm at 3.11 Å
Si ×8; neighbours 3 Fe at 2.35–2.58 Å, 2 Si at 2.47 Å, 4 Tm at 2.99–3.02 Å
Si ×4; neighbours 4 Fe at 2.35 Å, 1 Si at 2.61 Å, 4 Tm at 2.90 Å
Si ×8; neighbours 4 Fe at 2.31–2.37 Å, 2 Si at 2.47 Å, 3 Tm at 2.72–2.87 Å
Volume 143.1 Å³ per formula unit, formation energy -6.42 eV per formula unit
Same arrangement of atoms: Tm2Re3Si5, Y2Re3Si5, Sm2Ru3Si5, Tb2Re3Si5